Crystal structures (computed, ±0.03 eV/atom)

### MgNb3SiO10
Space group P1 (No. 1), 15 atoms in the conventional cell
Cell: a = 4.922 Å, b = 5.443 Å, c = 6.563 Å, α = 77.39 °, β = 69.31 °, γ = 88.31 °
Mg ×1 at 0.7702 0.1335 0.9575; neighbours 6 O at 1.93–2.25 Å
Nb ×1 at 0.4052 0.2765 0.6898; neighbours 6 O at 1.83–2.09 Å
Nb ×1 at 0.8981 0.7545 0.7024; neighbours 6 O at 1.84–2.11 Å
Nb ×1 at 0.1277 0.2438 0.2821; neighbours 6 O at 1.79–2.41 Å
Si ×1 at 0.6034 0.7140 0.2966; neighbours 6 O at 1.76–1.88 Å
O ×1 at 0.7363 0.4076 0.3826; neighbours 1 Si at 1.82 Å, 2 Nb at 2.05–2.09 Å
O ×1 at 0.3515 0.5223 0.2264; neighbours 1 Nb at 1.79 Å, 1 Si at 1.88 Å
O ×1 at 0.5480 0.9755 0.7815; neighbours 2 Nb at 1.83–2.05 Å, 1 Mg at 2.16 Å
O ×1 at 0.0871 0.1223 0.6152; neighbours 3 Nb at 2.05–2.11 Å, 1 Mg at 2.25 Å
O ×1 at 0.6841 0.4527 0.7900; neighbours 2 Nb at 1.84–2.06 Å, 1 Mg at 1.96 Å
O ×1 at 0.3016 0.6436 0.5739; neighbours 1 Si at 1.87 Å, 2 Nb at 2.00–2.09 Å
O ×1 at 0.8475 0.7650 0.0179; neighbours 1 Si at 1.76 Å, 1 Mg at 2.01 Å, 1 Nb at 2.01 Å
O ×1 at 0.1024 0.2700 0.9947; neighbours 2 Nb at 1.91–2.02 Å, 1 Mg at 1.93 Å
O ×1 at 0.4461 0.0037 0.2349; neighbours 1 Si at 1.77 Å, 1 Mg at 1.95 Å, 1 Nb at 1.99 Å
O ×1 at 0.8410 0.8526 0.4082; neighbours 1 Si at 1.84 Å, 2 Nb at 2.00–2.41 Å
Volume 160.3 Å³ per formula unit, formation energy -2.756 eV/atom

---

### Mg6NbSiO8
Space group Cm (No. 8), 32 atoms in the conventional cell
Cell: a = 6.080 Å, b = 6.300 Å, c = 8.493 Å, β = 90.23 °
Mg ×2 at 0.4615 0.0000 0.0002; neighbours 6 O at 2.09–2.49 Å
Mg ×2 at 0.4918 0.0000 0.4984; neighbours 6 O at 2.14–2.19 Å
Mg ×4 at 0.7470 0.7522 0.7536; neighbours 6 O at 2.13–2.20 Å
Mg ×4 at 0.7414 0.7504 0.2430; neighbours 6 O at 2.15–2.23 Å
Nb ×2 at 0.9902 0.0000 0.5048; neighbours 6 O at 2.15–2.23 Å
Si ×2 at 0.9987 0.0000 0.9910; neighbours 3 O at 1.69–1.90 Å
O ×2 at 0.9983 0.0000 0.7670; neighbours 1 Si at 1.90 Å, 4 Mg at 2.19 Å, 1 Nb at 2.23 Å
O ×2 at 0.9832 0.0000 0.2514; neighbours 1 Nb at 2.15 Å, 4 Mg at 2.15–2.23 Å
O ×2 at 0.4953 0.0000 0.7517; neighbours 6 Mg at 2.12–2.19 Å
O ×2 at 0.4911 0.0000 0.2467; neighbours 6 Mg at 2.10–2.19 Å
O ×4 at 0.3151 0.2999 0.9968; neighbours 1 Si at 1.69 Å, 4 Mg at 2.09–2.49 Å
O ×4 at 0.7414 0.7484 0.5010; neighbours 4 Mg at 2.15–2.19 Å, 2 Nb at 2.19 Å
Volume 162.7 Å³ per formula unit, formation energy -2.498 eV/atom